## CsI with iodides of group 12 (calculated, from a machine-learned potential, ±0.05 eV)

| element | reaction | reaction energy per formula unit formed (eV) |
| --- | --- | --- |
| Zn | ZnI2 + 2 CsI -> Cs2ZnI4 | -0.28 |
| Cd | CdI2 + 2 CsI -> Cs2CdI4 | -0.20 |
| Hg | HgI2 + 2 CsI -> Cs2HgI4 | -0.21 |